# Relaxed crystal structures (calculated, ±0.05 eV/atom)

KC2N3
Space group P1 (No. 1), 24 atoms in the conventional cell
Cell: a = 4.418 Å, b = 6.013 Å, c = 17.674 Å, α = 90.07 °, β = 90.12 °, γ = 90.45 °
K ×1 at 0.6798 0.2448 0.8173; neighbours 7 N at 2.87–3.60 Å
K ×1 at 0.8205 0.2552 0.3172; neighbours 7 N at 2.87–3.60 Å
K ×1 at 0.3190 0.7546 0.1829; neighbours 7 N at 2.87–3.60 Å
K ×1 at 0.1791 0.7448 0.6831; neighbours 7 N at 2.87–3.60 Å
C ×1 at 0.2070 0.5073 0.9083; neighbours 1 N at 1.18 Å
C ×1 at 0.2949 0.9933 0.4081; neighbours 1 N at 1.18 Å
C ×1 at 0.7923 0.4920 0.0917; neighbours 1 N at 1.18 Å
C ×1 at 0.7040 0.0069 0.5918; neighbours 1 N at 1.18 Å
C ×1 at 0.3584 0.2840 0.6613; neighbours 2 N at 1.22–1.42 Å
C ×1 at 0.1391 0.2150 0.1611; neighbours 2 N at 1.22–1.42 Å
C ×1 at 0.6410 0.7156 0.3390; neighbours 2 N at 1.22–1.42 Å
C ×1 at 0.8596 0.7846 0.8392; neighbours 2 N at 1.22–1.42 Å
N ×1 at 0.4637 0.9557 0.0261; neighbours 1 N at 1.10 Å, 1 K at 3.09 Å
N ×1 at 0.0414 0.5463 0.5255; neighbours 1 N at 1.10 Å, 1 K at 3.09 Å
N ×1 at 0.5274 0.0415 0.9737; neighbours 1 N at 1.10 Å, 1 K at 3.10 Å
N ×1 at 0.9764 0.4598 0.4732; neighbours 1 N at 1.10 Å, 1 K at 3.09 Å
N ×1 at 0.0233 0.6173 0.8783; neighbours 2 C at 1.18–1.42 Å, 2 K at 2.90–3.60 Å
N ×1 at 0.4780 0.8831 0.3780; neighbours 2 C at 1.18–1.42 Å, 2 K at 2.90–3.60 Å
N ×1 at 0.9757 0.3820 0.1219; neighbours 2 C at 1.18–1.42 Å, 2 K at 2.90–3.60 Å
N ×1 at 0.5211 0.1169 0.6220; neighbours 2 C at 1.18–1.42 Å, 2 K at 2.90–3.60 Å
N ×1 at 0.1759 0.2564 0.7126; neighbours 1 C at 1.22 Å, 4 K at 2.87–3.12 Å
N ×1 at 0.3223 0.2428 0.2124; neighbours 1 C at 1.22 Å, 4 K at 2.87–3.12 Å
N ×1 at 0.8230 0.7427 0.2876; neighbours 1 C at 1.22 Å, 4 K at 2.87–3.13 Å
N ×1 at 0.6771 0.7571 0.7877; neighbours 1 C at 1.22 Å, 4 K at 2.87–3.13 Å
Volume 117.4 Å³ per formula unit, formation energy 0.463 eV/atom

NaCuH28CN4S6O14
Space group Pc (No. 7), 110 atoms in the conventional cell
Cell: a = 6.639 Å, b = 15.370 Å, c = 12.281 Å, β = 119.31 °
Na ×2 at 0.7962 0.3788 0.0458; neighbours 6 O at 2.31–2.52 Å
Cu ×2 at 0.4980 0.1952 0.4975; neighbours 3 S at 2.20–2.22 Å
H ×2 at 0.4028 0.4110 0.8007; neighbours 1 N at 1.03 Å
H ×2 at 0.3745 0.4546 0.9183; neighbours 1 N at 1.03 Å
H ×2 at 0.1439 0.4114 0.7927; neighbours 1 N at 1.03 Å
H ×2 at 0.2636 0.5045 0.7788; neighbours 1 N at 1.03 Å
H ×2 at 0.9615 0.2301 0.2965; neighbours 1 N at 1.03 Å
H ×2 at 0.7097 0.2312 0.2966; neighbours 1 N at 1.03 Å
H ×2 at 0.9586 0.2388 0.4326; neighbours 1 N at 1.03 Å
H ×2 at 0.8823 0.1439 0.3520; neighbours 1 N at 1.04 Å
H ×2 at 0.1321 0.0985 0.0298; neighbours 1 N at 1.03 Å
H ×2 at 0.0164 0.1858 0.0627; neighbours 1 N at 1.02 Å
H ×2 at 0.8943 0.1464 0.9166; neighbours 1 N at 1.02 Å
H ×2 at 0.8816 0.0898 0.0292; neighbours 1 N at 1.03 Å
H ×2 at 0.1279 0.1592 0.6410; neighbours 1 N at 1.03 Å
H ×2 at 0.9889 0.0666 0.6382; neighbours 1 N at 1.02 Å
H ×2 at 0.2332 0.0614 0.6297; neighbours 1 N at 1.03 Å
H ×2 at 0.2439 0.0919 0.7632; neighbours 1 N at 1.03 Å
H ×2 at 0.7052 0.5672 0.9621; neighbours 1 O at 0.97 Å
H ×2 at 0.0307 0.4748 0.9223; neighbours 1 C at 1.08 Å
H ×2 at 0.0846 0.5788 0.9934; neighbours 1 C at 1.09 Å
H ×2 at 0.8726 0.5662 0.8335; neighbours 1 C at 1.09 Å
H ×2 at 0.4332 0.4406 0.1239; neighbours 1 O at 0.97 Å
H ×2 at 0.5623 0.5233 0.1236; neighbours 1 O at 0.97 Å
H ×2 at 0.4747 0.2261 0.9559; neighbours 1 O at 0.97 Å
H ×2 at 0.4300 0.2825 0.0433; neighbours 1 O at 0.97 Å
H ×2 at 0.2447 0.2985 0.6319; neighbours 1 O at 0.98 Å
H ×2 at 0.0068 0.2988 0.6302; neighbours 1 O at 0.98 Å
H ×2 at 0.6663 0.9652 0.8329; neighbours 1 O at 0.97 Å
H ×2 at 0.7979 0.9832 0.7616; neighbours 1 O at 0.97 Å
C ×2 at 0.9519 0.5358 0.9257; neighbours 3 H at 1.08 Å, 1 O at 1.42 Å
S ×2 at 0.3774 0.0776 0.3800; neighbours 1 S at 2.03 Å, 1 Cu at 2.20 Å
S ×2 at 0.6847 0.1891 0.7046; neighbours 1 S at 2.03 Å, 1 Cu at 2.22 Å
S ×2 at 0.4273 0.3281 0.4164; neighbours 1 S at 2.02 Å, 1 Cu at 2.22 Å
S ×2 at 0.4885 0.9783 0.5051; neighbours 3 O at 1.46 Å, 1 S at 2.03 Å
S ×2 at 0.7398 0.3160 0.7571; neighbours 3 O at 1.45–1.48 Å, 1 S at 2.03 Å
S ×2 at 0.2722 0.3146 0.2294; neighbours 3 O at 1.46 Å, 1 S at 2.02 Å
N ×2 at 0.2959 0.4455 0.8234; neighbours 4 H at 1.03 Å
N ×2 at 0.8791 0.2111 0.3450; neighbours 4 H at 1.03 Å
N ×2 at 0.9819 0.1307 0.0095; neighbours 4 H at 1.02 Å
N ×2 at 0.1473 0.0946 0.6673; neighbours 4 H at 1.02 Å
O ×2 at 0.3685 0.9797 0.5783; neighbours 1 S at 1.46 Å
O ×2 at 0.4364 0.8984 0.4306; neighbours 1 S at 1.47 Å
O ×2 at 0.7400 0.9860 0.5894; neighbours 1 S at 1.48 Å
O ×2 at 0.5141 0.3609 0.7052; neighbours 1 S at 1.48 Å
O ×2 at 0.8738 0.3572 0.7044; neighbours 1 S at 1.47 Å
O ×2 at 0.8633 0.3176 0.8929; neighbours 1 S at 1.45 Å, 1 Na at 2.33 Å
O ×2 at 0.4191 0.2664 0.1924; neighbours 1 S at 1.46 Å
O ×2 at 0.2259 0.4032 0.1760; neighbours 1 S at 1.48 Å, 1 Na at 2.52 Å
O ×2 at 0.0498 0.2692 0.1855; neighbours 1 S at 1.48 Å, 1 Na at 2.41 Å
O ×2 at 0.7832 0.5142 0.9608; neighbours 1 H at 0.97 Å, 1 C at 1.42 Å, 1 Na at 2.31 Å
O ×2 at 0.5348 0.4636 0.0945; neighbours 2 H at 0.97 Å, 1 Na at 2.47 Å
O ×2 at 0.4798 0.2860 0.9813; neighbours 2 H at 0.97 Å, 1 Na at 2.33 Å
O ×2 at 0.0939 0.2703 0.5953; neighbours 2 H at 0.98 Å
O ×2 at 0.8214 0.9704 0.8444; neighbours 2 H at 0.97 Å
Volume 546.4 Å³ per formula unit, formation energy −0.876 eV/atom

KSO4
Space group Pbca (No. 61), 96 atoms in the conventional cell
Cell: a = 8.878 Å, b = 9.727 Å, c = 18.858 Å
K ×8 at 0.3694 0.1992 0.3597; neighbours 9 O at 2.73–3.22 Å
K ×8 at 0.8333 0.3233 0.3872; neighbours 8 O at 2.63–3.15 Å
S ×8 at 0.1954 0.4055 0.4875; neighbours 4 O at 1.44–1.51 Å
S ×8 at 0.9863 0.0043 0.2872; neighbours 4 O at 1.44–1.51 Å
O ×8 at 0.2335 0.5551 0.4806; neighbours 1 S at 1.50 Å, 2 K at 2.82 Å
O ×8 at 0.3581 0.3616 0.4911; neighbours 1 S at 1.51 Å, 2 K at 2.92–2.94 Å
O ×8 at 0.1173 0.3772 0.5531; neighbours 1 S at 1.44 Å, 3 K at 2.85–3.15 Å
O ×8 at 0.1233 0.3520 0.4249; neighbours 1 S at 1.44 Å, 2 K at 2.69–2.91 Å
O ×8 at 0.0334 0.9842 0.2117; neighbours 1 S at 1.50 Å, 2 K at 2.71–2.88 Å
O ×8 at 0.9003 0.1284 0.2956; neighbours 1 S at 1.44 Å, 2 K at 2.63–3.02 Å
O ×8 at 0.9168 0.8833 0.3169; neighbours 1 S at 1.44 Å, 2 K at 2.65–2.73 Å
O ×8 at 0.1463 0.0174 0.3132; neighbours 1 S at 1.51 Å, 2 K at 2.80–3.22 Å
Volume 101.8 Å³ per formula unit, formation energy −1.534 eV/atom

CsAlVP2O10
Space group P2_1/c (No. 14), 60 atoms in the conventional cell
Cell: a = 8.047 Å, b = 8.031 Å, c = 14.273 Å, β = 109.11 °
Cs ×4 at 0.6933 0.0133 0.8073; neighbours 14 O at 2.99–3.89 Å
Al ×4 at 0.7188 0.0434 0.4630; neighbours 4 O at 1.72–1.75 Å
V ×4 at 0.2015 0.4584 0.3642; neighbours 6 O at 1.62–2.00 Å
P ×4 at 0.4997 0.2723 0.5423; neighbours 4 O at 1.52–1.54 Å
P ×4 at 0.0087 0.8875 0.6465; neighbours 4 O at 1.52 Å
O ×4 at 0.2850 0.3457 0.2963; neighbours 1 V at 1.62 Å, 2 Cs at 3.27–3.43 Å
O ×4 at 0.3491 0.3931 0.4923; neighbours 1 P at 1.53 Å, 1 V at 1.90 Å, 1 Cs at 3.14 Å
O ×4 at 0.6296 0.3571 0.6311; neighbours 1 P at 1.52 Å, 1 V at 2.00 Å, 2 Cs at 3.26–3.66 Å
O ×4 at 0.5817 0.2103 0.4658; neighbours 1 P at 1.53 Å, 1 Al at 1.74 Å, 1 Cs at 3.49 Å
O ×4 at 0.5752 0.8765 0.4167; neighbours 1 P at 1.54 Å, 1 Al at 1.75 Å, 2 Cs at 3.34–3.76 Å
O ×4 at 0.8212 0.4200 0.8761; neighbours 1 P at 1.53 Å, 1 Al at 1.72 Å, 1 Cs at 3.47 Å
O ×4 at 0.8585 0.9930 0.5799; neighbours 1 P at 1.53 Å, 1 Al at 1.73 Å, 1 Cs at 3.89 Å
O ×4 at 0.9683 0.7028 0.6281; neighbours 1 P at 1.52 Å, 1 V at 1.91 Å, 1 Cs at 2.99 Å
O ×4 at 0.0323 0.9310 0.7537; neighbours 1 P at 1.52 Å, 1 V at 1.93 Å, 1 Cs at 3.14 Å
O ×4 at 0.0820 0.8906 0.9306; neighbours 1 V at 1.97 Å, 2 Cs at 3.20–3.67 Å
Volume 217.9 Å³ per formula unit, formation energy −2.491 eV/atom